# Lowest-energy products of mixtures of solids, 0 K (calculated, machine-learned potential)

NdBr3 + Al: no products of lower energy found

AsI3 + CrI3: no products of lower energy found

2 TlF3 + Tc ⟶ TcF4 + 2 TlF
Formation energies (eV): TlF3 -7.61; Tc 0.00; TcF4 -10.17; TlF -3.38.
ΔE = 1×(-10.17) + 2×(-3.38) − 2×(-7.61) − 1×(0.00) = -1.71 ± 0.18 eV

SnBr2 + InBr3: no products of lower energy found

PbSe + ThSe2: no products of lower energy found

NH3 + Hf3N4: no products of lower energy found

3 Er2S3 + 5 P2S3 ⟶ 4 P + 6 ErPS4
Formation energies (eV): Er2S3 -11.9775; P2S3 -1.0534; P 0.0000; ErPS4 -7.3993.
ΔE = 4×(0.0000) + 6×(-7.3993) − 3×(-11.9775) − 5×(-1.0534) ≈ -3.20 ± 1.4 eV

GdCl3 + Mg: no products of lower energy found

Pm2S3 + U ⟶ 2 PmS + US
Formation energies (eV): Pm2S3 -11.802; U 0.000; PmS -4.790; US -3.556.
ΔE = 2×(-4.790) + 1×(-3.556) − 1×(-11.802) − 1×(0.000) ≈ -1.33 ± 0.5 eV

Sm2Te3 + 2 Na ⟶ Na2Te + 2 SmTe
Formation energies (eV): Sm2Te3 -8.409; Na 0.000; Na2Te -3.332; SmTe -3.785.
ΔE = 1×(-3.332) + 2×(-3.785) − 1×(-8.409) − 2×(0.000) ≈ -2.49 ± 0.3 eV

Ag2S + PbS: no products of lower energy found
PI3 + AgI: no products of lower energy found
YbF3 + ZrF4: no products of lower energy found
HfTe2 + Rb2Te: no products of lower energy found
RbI + SiI4: no products of lower energy found
6 SnS2 + 12 Ni → 3 Ni3S2 + 4 SnS + Ni3Sn2S2   -503 ± 100 kJ/mol
WBr6 + Hg2Br2 → 2 HgBr2 + WBr4   -87 ± 8 kJ/mol
NdCl3 + Tl: no products of lower energy found